Crystal structures (computed, from a machine-learned potential, ±0.05 eV/atom)

### Li2ZrAl
Space group F-43m (No. 216), 16 atoms in the conventional cell
Cell: a = 6.564 Å
Li ×4 at 0.0000 0.0000 0.0000; neighbours 4 Li at 2.84 Å, 4 Al at 2.84 Å, 6 Zr at 3.28 Å
Li ×4 at 0.7500 0.2500 0.2500; neighbours 4 Li at 2.84 Å, 4 Zr at 2.84 Å
Zr ×4 at 0.5000 0.5000 0.5000; neighbours 4 Al at 2.84 Å, 10 Li at 2.84–3.28 Å
Al ×4 at 0.7500 0.7500 0.2500; neighbours 4 Li at 2.84 Å, 4 Zr at 2.84 Å
Volume 70.7 Å³ per formula unit, formation energy -0.002 eV/atom
Same arrangement of atoms: BeOs2Bi, YAg2Ga, Li2YIn, Li2MgCd

### Lu3Al2
Space group P4_2/mnm (No. 136), 20 atoms in the conventional cell
Cell: a = 7.994 Å, c = 7.425 Å
Lu ×4 at 0.0000 0.5000 0.2500; neighbours 4 Al at 3.21 Å, 10 Lu at 3.43–3.71 Å
Lu ×4 at 0.3480 0.3480 0.0000; neighbours 6 Al at 2.98–3.12 Å, 11 Lu at 3.44–4.55 Å
Lu ×4 at 0.2017 0.7983 0.0000; neighbours 6 Al at 3.00–3.04 Å, 11 Lu at 3.43–4.56 Å
Al ×8 at 0.1200 0.1200 0.2005; neighbours 2 Al at 2.71–2.98 Å, 8 Lu at 2.98–3.21 Å
Volume 118.6 Å³ per formula unit, formation energy -0.372 eV/atom
Same arrangement of atoms: Er3Al2, Ce3Ga2, Dy3Al2, Ho3Al2

### Lu4Al
Space group I4/m (No. 87), 10 atoms in the conventional cell
Cell: a = 8.650 Å, c = 3.534 Å
Lu ×8 at 0.0842 0.2727 0.5000; neighbours 2 Al at 3.04 Å, 11 Lu at 3.39–4.19 Å
Al ×2 at 0.5000 0.5000 0.5000; neighbours 8 Lu at 3.04 Å
Volume 132.2 Å³ per formula unit, formation energy -0.170 eV/atom
Same arrangement of atoms: Er4Al, Dy4Al, Nd4Al, Y4Al

### Lu3Al
Space group Pm-3m (No. 221), 4 atoms in the conventional cell
Cell: a = 4.635 Å
Lu ×3 at 0.0000 0.5000 0.5000; neighbours 14 Lu at 3.28–4.64 Å, 4 Al at 3.28 Å
Al ×1 at 0.0000 0.0000 0.0000; neighbours 12 Lu at 3.28 Å
Volume 99.6 Å³ per formula unit, formation energy -0.197 eV/atom
Same arrangement of atoms: Rb3Pt, Th3B, Pr3Np, SmTh3

### LuAl2
Space group Fd-3m (No. 227), 24 atoms in the conventional cell, origin choice 2
Cell: a = 7.716 Å
Lu ×8 at 0.6250 0.6250 0.6250; neighbours 12 Al at 3.20 Å, 4 Lu at 3.34 Å
Al ×16 at 0.2500 0.5000 0.7500; neighbours 6 Al at 2.73 Å, 6 Lu at 3.20 Å
Volume 57.4 Å³ per formula unit, formation energy -0.526 eV/atom
Same arrangement of atoms: NpRu2, SmRu2, YRh2, Be2Nb

### LuAl3
Space group Pm-3m (No. 221), 4 atoms in the conventional cell
Cell: a = 4.167 Å
Lu ×1 at 0.0000 0.0000 0.0000; neighbours 12 Al at 2.95 Å, 6 Lu at 4.17 Å
Al ×3 at 0.0000 0.5000 0.5000; neighbours 8 Al at 2.95 Å, 4 Lu at 2.95 Å
Volume 72.4 Å³ per formula unit, formation energy -0.442 eV/atom
Same arrangement of atoms: LuTl3, LaPd3, TiPd3, PuSn3

### Mg16LuAl12
Space group I-43m (No. 217), 58 atoms in the conventional cell
Cell: a = 10.484 Å
Lu ×2 at 0.5000 0.5000 0.5000; neighbours 12 Al at 3.19 Å, 4 Mg at 3.22 Å
Mg ×8 at 0.1774 0.8226 0.8226; neighbours 6 Mg at 3.02–3.50 Å, 6 Al at 3.13 Å, 1 Lu at 3.22 Å
Mg ×24 at 0.8575 0.5384 0.1425; neighbours 5 Al at 2.85–3.17 Å, 8 Mg at 3.02–3.50 Å
Al ×24 at 0.9097 0.2764 0.0903; neighbours 3 Al at 2.68–2.76 Å, 7 Mg at 2.85–3.17 Å, 1 Lu at 3.19 Å
Volume 576.1 Å³ per formula unit, formation energy -0.076 eV/atom
Same arrangement of atoms: Mg16ErAl12, Mg16PrAl12, Mg16TaAl12, Mg16NpAl12

### LuMn6Al6
Space group Immm (No. 71), 26 atoms in the conventional cell
Cell: a = 5.042 Å, b = 8.657 Å, c = 8.711 Å
Lu ×2 at 0.5000 0.5000 0.5000; neighbours 8 Al at 2.93–3.03 Å, 12 Mn at 3.25–3.32 Å
Mn ×8 at 0.7500 0.7500 0.7500; neighbours 4 Mn at 2.52 Å, 6 Al at 2.55–2.64 Å, 2 Lu at 3.32 Å
Mn ×4 at 0.0000 0.2632 0.5000; neighbours 4 Mn at 2.52 Å, 6 Al at 2.64–2.67 Å, 2 Lu at 3.25 Å
Al ×4 at 0.0000 0.0000 0.6541; neighbours 6 Mn at 2.64 Å, 3 Al at 2.68–2.85 Å, 1 Lu at 3.01 Å
Al ×4 at 0.5000 0.8383 0.5000; neighbours 6 Mn at 2.63–2.67 Å, 3 Al at 2.80–3.01 Å, 1 Lu at 2.93 Å
Al ×4 at 0.5000 0.0000 0.1938; neighbours 6 Mn at 2.55–2.66 Å, 4 Al at 2.85–3.01 Å, 2 Lu at 3.03 Å
Volume 190.1 Å³ per formula unit, formation energy -0.257 eV/atom

---

Crystal structures (±1.2 kcal/mol per atom)

LuMn4Al8
Space group I4/mmm (No. 139), 26 atoms in the conventional cell
Cell: a = 8.751 Å, c = 5.174 Å
Lu ×2; neighbours 12 Al at 2.95–3.24 Å, 8 Mn at 3.35 Å
Mn ×8; neighbours 8 Al at 2.55–2.65 Å, 2 Mn at 2.59 Å, 2 Lu at 3.35 Å
Al ×8; neighbours 4 Mn at 2.65 Å, 5 Al at 2.77–2.85 Å, 1 Lu at 2.95 Å
Al ×8; neighbours 4 Mn at 2.55 Å, 6 Al at 2.77–2.81 Å, 2 Lu at 3.24 Å
Volume 198.1 Å³ per formula unit, formation energy −98 kcal/mol

---

Lu6Mo4Al43
Space group P6_3/mcm (No. 193), 106 atoms in the conventional cell
Cell: a = 10.902 Å, c = 17.504 Å
Lu ×12; neighbours 15 Al at 3.03–3.38 Å, 1 Lu at 3.42 Å, 1 Mo at 3.45 Å
Al ×24; neighbours 7 Al at 2.69–2.98 Å, 1 Mo at 2.71 Å, 2 Lu at 3.03–3.28 Å
Al ×12; neighbours 2 Mo at 2.65–2.67 Å, 9 Al at 2.70–3.01 Å, 1 Lu at 3.38 Å
Al ×12; neighbours 9 Al at 2.70–2.97 Å, 1 Mo at 2.83 Å, 2 Lu at 3.20–3.23 Å
Al ×12; neighbours 1 Mo at 2.65 Å, 7 Al at 2.72–2.82 Å, 2 Lu at 3.04 Å
Al ×12; neighbours 6 Al at 2.70–2.82 Å, 4 Lu at 3.06–3.37 Å
Al ×8; neighbours 9 Al at 2.69–2.81 Å, 3 Lu at 3.21 Å
Al ×6; neighbours 2 Mo at 2.57 Å, 10 Al at 2.78–2.91 Å
Mo ×6; neighbours 10 Al at 2.57–2.71 Å, 2 Lu at 3.45 Å
Mo ×2; neighbours 12 Al at 2.65–2.83 Å
Volume 900.9 Å³ per formula unit, formation energy −381 kcal/mol

---

Lu2Ni2Al
Space group Immm (No. 71), 10 atoms in the conventional cell
Cell: a = 4.107 Å, b = 5.302 Å, c = 8.143 Å
Lu ×4; neighbours 6 Ni at 2.81–2.91 Å, 4 Al at 3.12–3.18 Å, 7 Lu at 3.28–4.11 Å
Al ×2; neighbours 4 Ni at 2.49 Å, 8 Lu at 3.12–3.18 Å
Ni ×4; neighbours 2 Ni at 2.48–2.83 Å, 2 Al at 2.49 Å, 6 Lu at 2.81–2.91 Å
Volume 88.7 Å³ per formula unit, formation energy −66 kcal/mol

---

LuNi3Al8
Space group Cm (No. 8), 24 atoms in the conventional cell
Cell: a = 15.134 Å, b = 4.063 Å, c = 6.360 Å, β = 93.99 °
Lu ×2; neighbours 13 Al at 2.96–3.37 Å, 5 Ni at 3.11–3.70 Å, 2 Lu at 4.06 Å
Al ×2; neighbours 3 Ni at 2.33–2.38 Å, 4 Al at 2.52–2.95 Å, 2 Lu at 2.96 Å
Al ×2; neighbours 5 Ni at 2.41–2.56 Å, 4 Al at 2.78–2.87 Å, 1 Lu at 3.23 Å
Al ×2; neighbours 3 Ni at 2.36–2.43 Å, 4 Al at 2.52–2.90 Å, 2 Lu at 2.98 Å
Al ×2; neighbours 3 Ni at 2.34–2.54 Å, 6 Al at 2.74–2.87 Å, 1 Lu at 3.22 Å
Al ×2; neighbours 2 Ni at 2.26–2.39 Å, 4 Al at 2.72–2.81 Å, 2 Lu at 3.29–3.37 Å
Al ×2; neighbours 2 Ni at 2.32–2.36 Å, 6 Al at 2.64–2.94 Å, 1 Lu at 3.01 Å
Al ×2; neighbours 2 Ni at 2.43 Å, 6 Al at 2.78–2.95 Å, 2 Lu at 3.14 Å
Al ×2; neighbours 6 Al at 2.64–2.90 Å, 2 Lu at 3.22 Å
Ni ×2; neighbours 7 Al at 2.26–2.43 Å, 2 Lu at 3.35–3.50 Å
Ni ×2; neighbours 7 Al at 2.32–2.54 Å, 1 Ni at 2.65 Å, 2 Lu at 3.11 Å
Ni ×2; neighbours 6 Al at 2.36–2.56 Å, 1 Ni at 2.65 Å, 1 Lu at 3.70 Å
Volume 195.1 Å³ per formula unit, formation energy −97 kcal/mol